Crystal structures (computed, machine-learned potential, ±3 kJ/mol per atom)

### ZnPb2MoO6
Space group Fm-3m (No. 225), 40 atoms in the conventional cell
Cell: a = 7.935 Å
Zn ×4 at 0.0000 0.0000 0.0000; neighbours 6 O at 2.06 Å
Mo ×4 at 0.5000 0.0000 0.0000; neighbours 6 O at 1.91 Å
Pb ×8 at 0.7500 0.7500 0.2500; neighbours 12 O at 2.81 Å
O ×24 at 0.7598 0.0000 0.5000; neighbours 1 Mo at 1.91 Å, 1 Zn at 2.06 Å, 4 Pb at 2.81 Å
Volume 124.9 Å³ per formula unit, formation energy -1532 kJ/mol

---

### Pr2Mo3O12
Space group C2/c (No. 15), 204 atoms in the conventional cell
Cell: a = 16.773 Å, b = 11.700 Å, c = 15.855 Å, β = 108.47 °
Pr ×8 at 0.9943 0.6245 0.9123; neighbours 8 O at 2.40–2.52 Å
Pr ×8 at 0.3341 0.3774 0.5234; neighbours 8 O at 2.39–2.52 Å
Pr ×8 at 0.6657 0.6270 0.8029; neighbours 8 O at 2.40–2.50 Å
Mo ×8 at 0.1708 0.3754 0.6382; neighbours 4 O at 1.74–1.81 Å
Mo ×8 at 0.8337 0.6306 0.6907; neighbours 5 O at 1.76–2.74 Å
Mo ×4 at 0.0000 0.8717 0.7500; neighbours 4 O at 1.73–1.82 Å
Mo ×8 at 0.1625 0.3847 0.9655; neighbours 4 O at 1.74–1.83 Å
Mo ×8 at 0.0068 0.1272 0.9212; neighbours 4 O at 1.75–1.82 Å
O ×8 at 0.0452 0.1972 0.6782; neighbours 1 Mo at 1.75 Å, 1 Pr at 2.48 Å
O ×8 at 0.0751 0.4592 0.9867; neighbours 1 Mo at 1.83 Å, 2 Pr at 2.44–2.46 Å
O ×8 at 0.2574 0.4533 0.6225; neighbours 1 Mo at 1.80 Å, 2 Pr at 2.49 Å
O ×8 at 0.7843 0.6831 0.9345; neighbours 1 Mo at 1.74 Å, 1 Pr at 2.47 Å
O ×8 at 0.2356 0.4811 0.9457; neighbours 2 Mo at 1.77–2.74 Å, 1 Pr at 2.39 Å
O ×8 at 0.9135 0.5508 0.6678; neighbours 1 Mo at 1.76 Å, 1 Pr at 2.45 Å
O ×8 at 0.0981 0.4679 0.6595; neighbours 1 Mo at 1.74 Å, 1 Pr at 2.44 Å
O ×8 at 0.9521 0.7744 0.9926; neighbours 1 Mo at 1.75 Å, 1 Pr at 2.40 Å
O ×8 at 0.7561 0.5541 0.7196; neighbours 1 Mo at 1.76 Å, 1 Pr at 2.46 Å
O ×8 at 0.8817 0.6994 0.4639; neighbours 1 Mo at 1.81 Å, 2 Pr at 2.52 Å
O ×8 at 0.8888 0.7117 0.7846; neighbours 1 Mo at 1.76 Å, 1 Pr at 2.45 Å
O ×8 at 0.9498 0.7954 0.6464; neighbours 1 Mo at 1.82 Å, 2 Pr at 2.47–2.51 Å
O ×8 at 0.1283 0.2864 0.8779; neighbours 1 Mo at 1.75 Å, 1 Pr at 2.40 Å
O ×8 at 0.4270 0.4493 0.4472; neighbours 1 Mo at 1.76 Å, 1 Pr at 2.41 Å
O ×8 at 0.5918 0.5456 0.9012; neighbours 1 Mo at 1.82 Å, 2 Pr at 2.43–2.47 Å
O ×8 at 0.7814 0.7173 0.5930; neighbours 1 Mo at 1.83 Å, 2 Pr at 2.47 Å
O ×8 at 0.2091 0.2826 0.7278; neighbours 1 Mo at 1.74 Å, 1 Pr at 2.41 Å
O ×8 at 0.4249 0.4616 0.7683; neighbours 1 Mo at 1.73 Å, 1 Pr at 2.50 Å
Volume 245.9 Å³ per formula unit, formation energy -4309 kJ/mol

---

### Pr5Mo3O16
Space group P-4 (No. 81), 96 atoms in the conventional cell
Cell: a = 10.986 Å, c = 10.987 Å
Pr ×4 at 0.4987 0.7567 0.7506; neighbours 8 O at 2.35–2.56 Å
Pr ×4 at 0.9982 0.2584 0.2476; neighbours 8 O at 2.33–2.59 Å
Pr ×2 at 0.5000 0.0000 0.5071; neighbours 8 O at 2.36–2.55 Å
Pr ×2 at 0.5000 0.0000 0.9946; neighbours 8 O at 2.35–2.55 Å
Pr ×4 at 0.7486 0.7455 0.4991; neighbours 8 O at 2.28–2.63 Å
Pr ×4 at 0.2480 0.7478 0.0014; neighbours 8 O at 2.28–2.65 Å
Mo ×4 at 0.9988 0.7495 0.7492; neighbours 4 O at 1.77 Å
Mo ×1 at 0.5000 0.5000 0.5000; neighbours 4 O at 1.78 Å
Mo ×1 at 0.5000 0.5000 0.0000; neighbours 4 O at 1.78 Å
Mo ×4 at 0.4998 0.7494 0.2497; neighbours 4 O at 1.83 Å
Mo ×1 at 0.0000 0.0000 0.5000; neighbours 4 O at 1.78 Å
Mo ×1 at 0.0000 0.0000 0.0000; neighbours 4 O at 1.84 Å
O ×4 at 0.3808 0.3323 0.3332; neighbours 1 Mo at 1.83 Å, 2 Pr at 2.47–2.54 Å
O ×4 at 0.6203 0.3318 0.1674; neighbours 1 Mo at 1.83 Å, 2 Pr at 2.49–2.56 Å
O ×4 at 0.4182 0.8313 0.3701; neighbours 1 Mo at 1.83 Å, 2 Pr at 2.47–2.55 Å
O ×4 at 0.5834 0.8318 0.1314; neighbours 1 Mo at 1.83 Å, 2 Pr at 2.48–2.55 Å
O ×4 at 0.0829 0.8798 0.0811; neighbours 1 Mo at 1.84 Å, 2 Pr at 2.48–2.54 Å
O ×4 at 0.0778 0.1134 0.4149; neighbours 1 Mo at 1.78 Å, 2 Pr at 2.59–2.63 Å
O ×4 at 0.1126 0.1635 0.6701; neighbours 1 Mo at 1.78 Å, 2 Pr at 2.56–2.62 Å
O ×4 at 0.8899 0.1620 0.8255; neighbours 1 Mo at 1.77 Å, 2 Pr at 2.56–2.65 Å
O ×4 at 0.0777 0.6645 0.6366; neighbours 1 Mo at 1.77 Å, 2 Pr at 2.55–2.62 Å
O ×4 at 0.9216 0.6620 0.8607; neighbours 1 Mo at 1.77 Å, 2 Pr at 2.54–2.63 Å
O ×4 at 0.4216 0.6109 0.9125; neighbours 1 Mo at 1.78 Å, 2 Pr at 2.54–2.62 Å
O ×4 at 0.4224 0.3882 0.5872; neighbours 1 Mo at 1.78 Å, 2 Pr at 2.55–2.57 Å
O ×4 at 0.6307 0.8674 0.6188; neighbours 4 Pr at 2.28–2.39 Å
O ×4 at 0.3677 0.8685 0.8823; neighbours 4 Pr at 2.28–2.39 Å
O ×4 at 0.8733 0.6302 0.3776; neighbours 4 Pr at 2.29–2.37 Å
O ×4 at 0.1274 0.6260 0.1221; neighbours 4 Pr at 2.30–2.35 Å
Volume 331.5 Å³ per formula unit, formation energy -7054 kJ/mol


Crystal structure (±0.03 eV/atom)

PrMo2O6
Space group Pmn2_1 (No. 31), 18 atoms in the conventional cell
Cell: a = 7.708 Å, b = 5.460 Å, c = 5.421 Å
Pr ×2 at 0.5000 0.7220 0.9953; neighbours 12 O at 2.42–3.15 Å
Mo ×4 at 0.7490 0.2476 0.9990; neighbours 6 O at 1.94–1.96 Å
O ×2 at 0.0000 0.2428 0.9410; neighbours 2 Mo at 1.96 Å, 2 Pr at 2.42–3.01 Å
O ×4 at 0.7202 0.9675 0.7818; neighbours 2 Mo at 1.94 Å, 2 Pr at 2.45–3.15 Å
O ×4 at 0.2745 0.4737 0.7219; neighbours 2 Mo at 1.95 Å, 2 Pr at 2.66 Å
O ×2 at 0.0000 0.7440 0.5477; neighbours 2 Mo at 1.94 Å, 2 Pr at 2.56–2.93 Å
Volume 114.1 Å³ per formula unit, formation energy -2.465 eV/atom